## Relaxed crystal structures (computed, from a machine-learned potential, ±3 kJ/mol per atom)

### CaCr2O4
Space group Imma (No. 74), 28 atoms in the conventional cell
Cell: a = 6.063 Å, b = 6.307 Å, c = 8.468 Å
Ca ×4 at 0.5000 0.5000 0.5000; neighbours 6 O at 2.23–2.26 Å
Cr ×4 at 0.0000 0.7500 0.3812; neighbours 4 O at 1.84–2.02 Å
Cr ×4 at 0.7500 0.7500 0.7500; neighbours 6 O at 2.01–2.06 Å
O ×8 at 0.2415 0.2500 0.4869; neighbours 2 Cr at 1.84–2.01 Å, 2 Ca at 2.23 Å
O ×8 at 0.5000 0.4694 0.2341; neighbours 3 Cr at 2.02–2.06 Å, 1 Ca at 2.26 Å
Volume 80.9 Å³ per formula unit, formation energy -1586 kJ/mol

---

### Ca2Cr2O5
Space group Pbam (No. 55), 18 atoms in the conventional cell
Cell: a = 5.379 Å, b = 9.921 Å, c = 3.887 Å
Ca ×4 at 0.1974 0.8730 0.5000; neighbours 10 O at 2.36–3.02 Å
Cr ×4 at 0.2334 0.6305 0.0000; neighbours 5 O at 1.87–1.95 Å
O ×2 at 0.5000 0.5000 0.0000; neighbours 2 Cr at 1.93 Å, 4 Ca at 2.55 Å
O ×4 at 0.0986 0.2960 0.0000; neighbours 2 Cr at 1.87–1.93 Å, 4 Ca at 2.36–3.02 Å
O ×4 at 0.2844 0.1127 0.5000; neighbours 2 Cr at 1.95 Å, 4 Ca at 2.42–2.79 Å
Volume 103.7 Å³ per formula unit, formation energy -2313 kJ/mol

---

### Ca2CrOsO6
Space group P2_1/c (No. 14), 20 atoms in the conventional cell
Cell: a = 4.866 Å, b = 5.309 Å, c = 10.305 Å, β = 113.66 °
Ca ×4 at 0.2142 0.4539 0.2391; neighbours 7 O at 2.26–2.95 Å
Cr ×2 at 0.0000 0.5000 0.5000; neighbours 6 O at 1.80–2.00 Å
Os ×2 at 0.5000 0.5000 0.0000; neighbours 4 O at 1.87–1.90 Å
O ×4 at 0.1620 0.2830 0.9259; neighbours 1 Os at 1.90 Å, 1 Cr at 1.99 Å, 2 Ca at 2.39 Å
O ×4 at 0.7610 0.2719 0.5694; neighbours 1 Os at 1.87 Å, 1 Cr at 2.00 Å, 2 Ca at 2.42–2.50 Å
O ×4 at 0.7107 0.5355 0.3243; neighbours 1 Cr at 1.80 Å, 3 Ca at 2.26–2.95 Å
Volume 121.9 Å³ per formula unit, formation energy -2019 kJ/mol